# Lowest-energy products of mixtures of solids, 0 K (computed)

SbF5 + Ir: no products of lower energy found
Al2O3 + Re: no products of lower energy found
PbO + K2O ⟶ K2PbO2   −26 ± 1.9 kcal/mol
HfTe2 + Os: no products of lower energy found